Relaxed crystal structure (computed, from a machine-learned potential, ±0.7 kcal/mol per atom)

### CoY6I10
Space group P-1 (No. 2), 17 atoms in the conventional cell
Cell: a = 7.535 Å, b = 9.363 Å, c = 9.490 Å, α = 107.68 °, β = 97.19 °, γ = 104.95 °
Y ×2 at 0.8861 0.9599 0.2438; neighbours 5 I at 3.08–3.22 Å
Y ×2 at 0.0286 0.7243 0.9180; neighbours 5 I at 3.03–3.28 Å
Y ×2 at 0.6460 0.8722 0.8321; neighbours 5 I at 2.98–3.25 Å
Co ×1 at 0.0000 0.0000 0.0000
I ×2 at 0.6388 0.5364 0.7220; neighbours 2 Y at 2.98–3.03 Å
I ×2 at 0.7295 0.9091 0.5315; neighbours 3 Y at 3.08–3.22 Å
I ×2 at 0.0882 0.3754 0.8163; neighbours 3 Y at 3.08–3.28 Å
I ×2 at 0.4504 0.8082 0.0934; neighbours 4 Y at 3.15–3.18 Å
I ×2 at 0.2115 0.7313 0.6431; neighbours 3 Y at 3.08–3.25 Å
Volume 601.0 Å³ per formula unit, formation energy -540 kcal/mol